# CsEuCl3 polymorphs (computed, ±3 kJ/mol)

A) Pm-3m, 175.6 Å³ per formula unit, energy above the lowest 10.4 kJ/mol
   Cs: 12 Cl at 3.96 Å
   Eu: 6 Cl at 2.80 Å
   Cl: 2 Eu at 2.80 Å, 4 Cs at 3.96 Å
B) Pnma, 171.2 Å³ per formula unit, energy above the lowest 0.0 kJ/mol
   Cs: 9 Cl at 3.46–4.37 Å
   Eu: 6 Cl at 2.84 Å
   Cl: 2 Eu at 2.85 Å, 3 Cs at 3.46–3.82 Å
   Cl: 2 Eu at 2.84 Å, 3 Cs at 3.47–4.37 Å

# Relaxed crystal structure (±0.03 eV per atom)

### Cs3EuF6
Space group I4/mmm (No. 139), 20 atoms in the conventional cell
Cell: a = 7.127 Å, c = 10.119 Å
Cs ×4 at 0.0000 0.5000 0.2500; neighbours 8 F at 2.88–3.57 Å
Cs ×2 at 0.5000 0.5000 0.0000; neighbours 10 F at 2.79–3.82 Å
Eu ×2 at 0.5000 0.5000 0.5000; neighbours 6 F at 2.19–2.27 Å
F ×8 at 0.3077 0.0000 0.0000; neighbours 1 Eu at 2.19 Å, 4 Cs at 2.88–3.82 Å
F ×4 at 0.0000 0.0000 0.2241; neighbours 1 Eu at 2.27 Å, 5 Cs at 2.79–3.57 Å
Volume 257.0 Å³ per formula unit, formation energy -33.37 eV per formula unit

# CsEuS2 polymorphs (±7 meV/atom)

A) P6_3/mmc, 117.1 Å³ per formula unit, energy above the lowest 0 meV/atom; a = 4.121 Å, c = 15.924 Å
   Cs (0.667, 0.333, 0.250): 6 S at 3.45 Å
   Eu (0.000, 0.000, 0.500): 6 S at 2.80 Å
   S (0.667, 0.333, 0.907): 3 Eu at 2.80 Å, 3 Cs at 3.45 Å

B) R-3m, 117.6 Å³ per formula unit, energy above the lowest 2 meV/atom; a = 4.127 Å, c = 23.912 Å
   Cs (0.000, 0.000, 0.000): 6 S at 3.46 Å
   Eu (0.667, 0.333, 0.833): 6 S at 2.80 Å
   S (0.333, 0.667, 0.895): 3 Eu at 2.80 Å, 3 Cs at 3.46 Å